Crystal structure (calculated, ±0.03 eV per atom)

Cs2TlBiBr6
Space group Fm-3m (No. 225), 40 atoms in the conventional cell
Cell: a = 11.722 Å
Cs ×8; neighbours 12 Br at 4.15 Å
Tl ×4; neighbours 6 Br at 3.04 Å
Bi ×4; neighbours 6 Br at 2.82 Å
Br ×24; neighbours 1 Bi at 2.82 Å, 1 Tl at 3.04 Å, 4 Cs at 4.15 Å
Volume 402.6 Å³ per formula unit, formation energy −12.90 eV per formula unit
Same arrangement of atoms: Ba2TbMoO6, K2HgAlBr6, Ba2LaPaO6, Cs2DyAuCl6

* * *

Crystal structures (±3 kJ/mol per atom)

### K2CuBiBr6
Space group Fm-3m (No. 225), 40 atoms in the conventional cell
Cell: a = 10.844 Å
K ×8 at 0.7500 0.7500 0.2500; neighbours 12 Br at 3.84 Å
Cu ×4 at 0.0000 0.0000 0.0000; neighbours 6 Br at 2.60 Å
Bi ×4 at 0.0000 0.5000 0.0000; neighbours 6 Br at 2.82 Å
Br ×24 at 0.7603 0.0000 0.0000; neighbours 1 Cu at 2.60 Å, 1 Bi at 2.82 Å, 4 K at 3.84 Å
Volume 318.8 Å³ per formula unit, formation energy -1091 kJ/mol
Same arrangement of atoms: Rb2LiTmCl6, Cs2RbYF6, Eu2HoTaO6, Sr2FeSnO6

### Na2CuBiBr6
Space group Fm-3m (No. 225), 40 atoms in the conventional cell
Cell: a = 10.802 Å
Na ×8 at 0.2500 0.2500 0.2500
Cu ×4 at 0.0000 0.0000 0.0000; neighbours 6 Br at 2.59 Å
Bi ×4 at 0.0000 0.0000 0.5000; neighbours 6 Br at 2.81 Å
Br ×24 at 0.7605 0.5000 0.5000; neighbours 1 Cu at 2.59 Å, 1 Bi at 2.81 Å
Volume 315.1 Å³ per formula unit, formation energy -900 kJ/mol
Same arrangement of atoms: KNa2AsF6, Na2AgScF6, Na2LiLaCl6

### Cu3BiSe2BrO8
Space group Pmmn (No. 59), 30 atoms in the conventional cell, origin choice 2
Cell: a = 6.346 Å, b = 9.642 Å, c = 7.231 Å
Cu ×4 at 0.5000 0.5000 0.5000; neighbours 4 O at 1.93–1.96 Å, 2 Br at 3.10 Å
Cu ×2 at 0.2500 0.2500 0.7077; neighbours 4 O at 1.95 Å
Bi ×2 at 0.7500 0.7500 0.7406; neighbours 8 O at 2.23–2.83 Å
Se ×4 at 0.2500 0.9433 0.8891; neighbours 3 O at 1.68–1.71 Å
Br ×2 at 0.7500 0.2500 0.6571; neighbours 4 Cu at 3.10 Å
O ×4 at 0.7500 0.6141 0.4916; neighbours 3 Cu at 1.93–1.95 Å, 1 Bi at 2.23 Å
O ×4 at 0.7500 0.6165 0.0890; neighbours 1 Se at 1.68 Å, 1 Cu at 1.95 Å, 1 Bi at 2.83 Å
O ×8 at 0.0414 0.9163 0.7447; neighbours 1 Se at 1.71 Å, 1 Cu at 1.96 Å, 1 Bi at 2.45 Å
Volume 221.2 Å³ per formula unit, formation energy -1405 kJ/mol

### Rb2CuBiBr6
Space group Fm-3m (No. 225), 40 atoms in the conventional cell
Cell: a = 10.870 Å
Rb ×8 at 0.2500 0.2500 0.2500; neighbours 12 Br at 3.84 Å
Cu ×4 at 0.0000 0.0000 0.0000; neighbours 6 Br at 2.61 Å
Bi ×4 at 0.0000 0.5000 0.0000; neighbours 6 Br at 2.83 Å
Br ×24 at 0.2599 0.5000 0.0000; neighbours 1 Cu at 2.61 Å, 1 Bi at 2.83 Å, 4 Rb at 3.84 Å
Volume 321.1 Å³ per formula unit, formation energy -1143 kJ/mol
Same arrangement of atoms: Rb2KAsCl6, Sr2SmMnO6, Rb2NaMoCl6, Sr2HoReO6

### ErBi2BrO4
Space group P4/mmm (No. 123), 8 atoms in the conventional cell
Cell: a = 3.846 Å, c = 9.068 Å
Er ×1 at 0.5000 0.5000 0.0000; neighbours 8 O at 2.35 Å
Bi ×2 at 0.0000 0.0000 0.7282; neighbours 4 O at 2.22 Å, 4 Br at 3.42 Å
Br ×1 at 0.5000 0.5000 0.5000; neighbours 8 Bi at 3.42 Å
O ×4 at 0.0000 0.5000 0.8504; neighbours 2 Bi at 2.22 Å, 2 Er at 2.35 Å
Volume 134.1 Å³ per formula unit, formation energy -1654 kJ/mol
Same arrangement of atoms: SmBi2IO4, TbBi2BrO4, EuBi2ClO4, ErBi2ClO4

### GaBi4Br4
Space group Pna2_1 (No. 33), 72 atoms in the conventional cell
Cell: a = 18.007 Å, b = 10.224 Å, c = 13.334 Å
Ga ×4 at 0.6755 0.4760 0.7977; neighbours 4 Br at 2.31–2.34 Å
Ga ×4 at 0.5018 0.9928 0.9865; neighbours 4 Br at 2.33 Å
Bi ×4 at 0.0638 0.0323 0.3783; neighbours 1 Br at 3.58 Å
Bi ×4 at 0.6945 0.0347 0.7249; neighbours 3 Bi at 3.10–3.13 Å
Bi ×4 at 0.6823 0.6177 0.0762; neighbours 3 Bi at 3.10–3.17 Å
Bi ×4 at 0.5825 0.7203 0.2449; neighbours 1 Br at 3.58 Å
Bi ×4 at 0.2828 0.6610 0.8616; neighbours 2 Br at 3.52–3.58 Å
Bi ×4 at 0.7047 0.6428 0.3956; neighbours 1 Bi at 3.11 Å
Bi ×4 at 0.9531 0.9485 0.6453; neighbours 2 Bi at 3.11–3.13 Å
Bi ×4 at 0.2029 0.1810 0.1326; neighbours 3 Bi at 3.11–3.17 Å
Br ×4 at 0.1114 0.8264 0.8118; neighbours 1 Ga at 2.33 Å, 2 Bi at 3.58 Å
Br ×4 at 0.3899 0.6897 0.3795; neighbours 1 Ga at 2.33 Å
Br ×4 at 0.4397 0.8122 0.0539; neighbours 1 Ga at 2.34 Å
Br ×4 at 0.8124 0.9295 0.1287; neighbours 1 Ga at 2.31 Å
Br ×4 at 0.6228 0.9941 0.0485; neighbours 1 Ga at 2.33 Å
Br ×4 at 0.2055 0.5044 0.3661; neighbours 1 Ga at 2.34 Å, 1 Bi at 3.52 Å
Br ×4 at 0.0012 0.5252 0.8125; neighbours 1 Ga at 2.33 Å, 1 Bi at 3.58 Å
Br ×4 at 0.0606 0.6809 0.5402; neighbours 1 Ga at 2.34 Å
Volume 306.9 Å³ per formula unit, formation energy -473 kJ/mol

### GdBi2BrO4
Space group P4/mmm (No. 123), 8 atoms in the conventional cell
Cell: a = 3.878 Å, c = 9.105 Å
Gd ×1 at 0.0000 0.0000 0.0000; neighbours 8 O at 2.39 Å
Bi ×2 at 0.5000 0.5000 0.2741; neighbours 4 O at 2.23 Å, 4 Br at 3.43 Å
Br ×1 at 0.0000 0.0000 0.5000; neighbours 8 Bi at 3.43 Å
O ×4 at 0.0000 0.5000 0.1538; neighbours 2 Bi at 2.23 Å, 2 Gd at 2.39 Å
Volume 136.9 Å³ per formula unit, formation energy -1626 kJ/mol
Same arrangement of atoms: EuBi2BrO4, SmBi2BrO4, NdBi2BrO4, YBi2BrO4

### HoBi2BrO4
Space group P4/mmm (No. 123), 8 atoms in the conventional cell
Cell: a = 3.853 Å, c = 9.076 Å
Ho ×1 at 0.0000 0.0000 0.0000; neighbours 8 O at 2.36 Å
Bi ×2 at 0.5000 0.5000 0.2722; neighbours 4 O at 2.22 Å, 4 Br at 3.42 Å
Br ×1 at 0.0000 0.0000 0.5000; neighbours 8 Bi at 3.42 Å
O ×4 at 0.0000 0.5000 0.1503; neighbours 2 Bi at 2.22 Å, 2 Ho at 2.36 Å
Volume 134.7 Å³ per formula unit, formation energy -1650 kJ/mol
Same arrangement of atoms: SmBi2ClO4, DyBi2BrO4, TmBi2ClO4, NdBi2IO4